## Crystal structures (computed, ±0.05 eV per atom)

### SmZn12
Space group I4/mmm (No. 139), 26 atoms in the conventional cell
Cell: a = 8.871 Å, c = 5.179 Å
Sm ×2 at 0.0000 0.0000 0.0000; neighbours 20 Zn at 3.15–3.39 Å
Zn ×8 at 0.7181 0.5000 0.0000; neighbours 10 Zn at 2.58–2.86 Å, 2 Sm at 3.23 Å
Zn ×8 at 0.2500 0.7500 0.7500; neighbours 10 Zn at 2.58–2.73 Å, 2 Sm at 3.39 Å
Zn ×8 at 0.8546 0.5000 0.5000; neighbours 9 Zn at 2.58–2.86 Å, 1 Sm at 3.15 Å
Volume 203.8 Å³ per formula unit, formation energy -2.58 eV per formula unit
Same arrangement of atoms: Mg12Nd, Be12Nb, LuZn12, Be12Mo

---

### SmZn
Space group Pm-3m (No. 221), 2 atoms in the conventional cell
Cell: a = 3.602 Å
Sm ×1 at 0.5000 0.5000 0.5000; neighbours 8 Zn at 3.12 Å, 6 Sm at 3.60 Å
Zn ×1 at 0.0000 0.0000 0.0000; neighbours 8 Sm at 3.12 Å
Volume 46.7 Å³ per formula unit, formation energy -0.72 eV per formula unit
Same arrangement of atoms: YIn, TbTl, LiPb, GdAu

---

### SmZn2
Space group Imma (No. 74), 12 atoms in the conventional cell
Cell: a = 4.525 Å, b = 7.275 Å, c = 7.509 Å
Sm ×4 at 0.0000 0.2500 0.4603; neighbours 12 Zn at 3.09–3.30 Å, 8 Sm at 3.69–4.90 Å
Zn ×8 at 0.5000 0.0533 0.6649; neighbours 4 Zn at 2.60–2.86 Å, 6 Sm at 3.09–3.30 Å
Volume 61.8 Å³ per formula unit, formation energy -1.16 eV per formula unit

---

### Sm3Zn
Space group I4/mmm (No. 139), 8 atoms in the conventional cell
Cell: a = 4.670 Å, c = 9.760 Å
Sm ×4 at 0.0000 0.5000 0.2500; neighbours 14 Sm at 3.30–4.88 Å, 4 Zn at 3.38 Å
Sm ×2 at 0.0000 0.0000 0.5000; neighbours 4 Zn at 3.30 Å, 12 Sm at 3.38–4.67 Å
Zn ×2 at 0.5000 0.5000 0.5000; neighbours 12 Sm at 3.30–3.38 Å
Volume 106.4 Å³ per formula unit, formation energy -0.23 eV per formula unit
Same arrangement of atoms: Sm3Hf, Ac3Nb, Np3Zr, U3Hg

* * *

## Crystal structures (±1.2 kcal/mol per atom)

### SrSn4
Space group Cmcm (No. 63), 20 atoms in the conventional cell
Cell: a = 4.633 Å, b = 17.169 Å, c = 7.004 Å
Sr ×4; neighbours 13 Sn at 3.42–3.62 Å, 2 Sr at 4.63 Å
Sn ×8; neighbours 6 Sn at 2.90–3.37 Å, 3 Sr at 3.42–3.62 Å
Sn ×4; neighbours 8 Sn at 3.27–3.30 Å, 3 Sr at 3.48–3.52 Å
Sn ×4; neighbours 6 Sn at 3.30–3.37 Å, 4 Sr at 3.48 Å
Volume 139.3 Å³ per formula unit, formation energy -41 kcal/mol

### SrSn3
Space group R-3m (No. 166), 48 atoms in the conventional cell
Cell: a = 6.880 Å, c = 32.777 Å
Sr ×6; neighbours 12 Sn at 3.44–3.49 Å, 3 Sr at 4.62 Å
Sr ×6; neighbours 12 Sn at 3.44–3.46 Å
Sn ×18; neighbours 6 Sn at 3.28–3.34 Å, 4 Sr at 3.44–3.49 Å
Sn ×18; neighbours 6 Sn at 3.01–3.35 Å, 4 Sr at 3.44–3.46 Å
Volume 112.0 Å³ per formula unit, formation energy -41 kcal/mol

### SrSn3
Space group P6_3/mmc (No. 194), 8 atoms in the conventional cell
Cell: a = 6.907 Å, c = 5.500 Å
Sr ×2; neighbours 12 Sn at 3.46–3.53 Å, 6 Sr at 4.84 Å
Sn ×6; neighbours 6 Sn at 3.07–3.27 Å, 4 Sr at 3.46–3.53 Å
Volume 113.6 Å³ per formula unit, formation energy -40 kcal/mol

### SrZnSn
Space group P6_3/mmc (No. 194), 6 atoms in the conventional cell
Cell: a = 4.601 Å, c = 9.003 Å
Sr ×2; neighbours 6 Zn at 3.48 Å, 6 Sn at 3.48 Å, 8 Sr at 4.50–4.60 Å
Zn ×2; neighbours 3 Sn at 2.66 Å, 6 Sr at 3.48 Å
Sn ×2; neighbours 3 Zn at 2.66 Å, 6 Sr at 3.48 Å
Volume 82.5 Å³ per formula unit, formation energy -42 kcal/mol
Same arrangement of atoms: SrPdAs, SmCuSi, LaPtP, SrCuP

### Ta2Sn3
Space group C2 (No. 5), 20 atoms in the conventional cell
Cell: a = 9.763 Å, b = 5.708 Å, c = 7.887 Å, β = 101.56 °
Ta ×4; neighbours 3 Ta at 2.80–3.36 Å, 7 Sn at 2.82–2.99 Å
Ta ×4; neighbours 4 Ta at 2.80–3.36 Å, 7 Sn at 2.81–3.01 Å
Sn ×4; neighbours 4 Ta at 2.82–2.97 Å, 5 Sn at 3.21–3.46 Å
Sn ×4; neighbours 6 Ta at 2.81–2.99 Å, 5 Sn at 3.12–3.46 Å
Sn ×4; neighbours 4 Ta at 2.89–3.01 Å, 4 Sn at 3.12–3.45 Å
Volume 107.6 Å³ per formula unit, formation energy -3 kcal/mol

### TaSn2
Space group Fddd (No. 70), 48 atoms in the conventional cell
Cell: a = 5.593 Å, b = 9.745 Å, c = 19.147 Å
Ta ×16; neighbours 2 Ta at 2.81 Å, 8 Sn at 2.85–2.94 Å
Sn ×16; neighbours 4 Ta at 2.85–2.94 Å, 3 Sn at 3.21–3.30 Å
Sn ×16; neighbours 4 Ta at 2.93 Å, 3 Sn at 3.07–3.29 Å
Volume 65.2 Å³ per formula unit, formation energy -9 kcal/mol

### TaTc2Sn
Space group P4/mmm (No. 123), 4 atoms in the conventional cell
Cell: a = 4.444 Å, c = 3.260 Å
Ta ×1; neighbours 8 Tc at 2.76 Å, 4 Sn at 3.14 Å, 2 Ta at 3.26 Å
Tc ×2; neighbours 4 Sn at 2.76 Å, 4 Ta at 2.76 Å, 6 Tc at 3.14–3.26 Å
Sn ×1; neighbours 8 Tc at 2.76 Å, 4 Ta at 3.14 Å, 2 Sn at 3.26 Å
Volume 64.4 Å³ per formula unit, formation energy -26 kcal/mol
Same arrangement of atoms: Ti2MoRh, Hf2VRh, HfTaFe2, Nb2MoOs

### Tb5Sn3
Space group P6_3/mcm (No. 193), 16 atoms in the conventional cell
Cell: a = 8.942 Å, c = 6.482 Å
Tb ×4; neighbours 6 Sn at 3.19 Å, 8 Tb at 3.24–3.82 Å
Tb ×6; neighbours 5 Sn at 3.08–3.51 Å, 10 Tb at 3.76–3.90 Å
Sn ×6; neighbours 9 Tb at 3.08–3.51 Å
Volume 224.4 Å³ per formula unit, formation energy -159 kcal/mol
Same arrangement of atoms: Y5Tl3, Y5Ge3, Ho5Pb3, Nd5Bi3